# Relaxed crystal structures (computed, ±3 kJ/mol per atom)

LaTi6O12
Space group P-1 (No. 2), 38 atoms in the conventional cell
Cell: a = 6.671 Å, b = 7.421 Å, c = 9.369 Å, α = 89.30 °, β = 80.52 °, γ = 71.56 °
La ×2 at 0.2717 0.3726 0.5497; neighbours 10 O at 2.34–3.25 Å
Ti ×2 at 0.8604 0.5575 0.8818; neighbours 6 O at 1.77–2.57 Å, 2 Ti at 2.78–2.82 Å
Ti ×2 at 0.2842 0.8535 0.6707; neighbours 6 O at 1.93–2.17 Å, 1 Ti at 2.80 Å
Ti ×2 at 0.0757 0.0953 0.0766; neighbours 6 O at 1.94–2.07 Å, 2 Ti at 2.55–2.78 Å
Ti ×2 at 0.4607 0.0467 0.8438; neighbours 6 O at 1.87–2.14 Å, 2 Ti at 2.80–2.83 Å
Ti ×2 at 0.1790 0.0103 0.3789; neighbours 6 O at 1.92–2.21 Å, 1 Ti at 2.83 Å
Ti ×2 at 0.3814 0.6193 0.2524; neighbours 6 O at 1.77–2.09 Å, 1 Ti at 2.82 Å
O ×2 at 0.3905 0.4829 0.0966; neighbours 2 Ti at 1.77 Å
O ×2 at 0.3174 0.7644 0.4463; neighbours 3 Ti at 1.92–2.17 Å, 2 La at 2.61–3.14 Å
O ×2 at 0.7959 0.0414 0.1229; neighbours 4 Ti at 2.00–2.06 Å
O ×2 at 0.9676 0.3449 0.9998; neighbours 3 Ti at 1.93–2.01 Å
O ×2 at 0.0070 0.7819 0.7154; neighbours 4 Ti at 1.95–2.57 Å, 1 La at 3.25 Å
O ×2 at 0.4296 0.0970 0.3568; neighbours 3 Ti at 1.95–2.08 Å, 1 La at 2.58 Å
O ×2 at 0.6535 0.8373 0.9405; neighbours 4 Ti at 1.99–2.13 Å
O ×2 at 0.5491 0.4171 0.3472; neighbours 2 Ti at 1.88–1.96 Å, 2 La at 2.52 Å
O ×2 at 0.2517 0.8768 0.1819; neighbours 4 Ti at 1.99–2.14 Å
O ×2 at 0.8870 0.9231 0.4130; neighbours 3 Ti at 1.93–2.21 Å, 1 La at 2.72 Å
O ×2 at 0.6399 0.7061 0.2206; neighbours 2 Ti at 1.87–2.00 Å, 1 La at 2.34 Å
O ×2 at 0.1077 0.5381 0.3123; neighbours 2 Ti at 1.91–2.09 Å, 2 La at 2.53–2.75 Å
Volume 216.8 Å³ per formula unit, formation energy -5853 kJ/mol

---

La5Ti4O15
Space group P-3c1 (No. 165), 48 atoms in the conventional cell
Cell: a = 5.503 Å, c = 22.064 Å
La ×4 at 0.3333 0.6667 0.2121; neighbours 12 O at 2.53–2.99 Å
La ×4 at 0.3333 0.6667 0.3918; neighbours 12 O at 2.50–2.94 Å
La ×2 at 0.0000 0.0000 0.0000; neighbours 12 O at 2.71–2.75 Å
Ti ×4 at 0.0000 0.0000 0.1591; neighbours 6 O at 1.86–2.04 Å
Ti ×4 at 0.3333 0.6667 0.0512; neighbours 6 O at 1.95 Å
O ×12 at 0.1320 0.7865 0.3027; neighbours 1 Ti at 1.86 Å, 4 La at 2.50–2.99 Å
O ×12 at 0.1962 0.8690 0.1000; neighbours 2 Ti at 1.95–2.04 Å, 4 La at 2.58–2.96 Å
O ×6 at 0.5000 0.0000 0.5000; neighbours 2 Ti at 1.95 Å, 4 La at 2.75–2.87 Å
Volume 289.4 Å³ per formula unit, formation energy -8333 kJ/mol